Crystal structures (computed, ±0.05 eV/atom)

Na2MgH4S2O8
Space group P-1 (No. 2), 17 atoms in the conventional cell
Cell: a = 4.609 Å, b = 4.683 Å, c = 9.748 Å, α = 81.54 °, β = 85.23 °, γ = 87.24 °
Na ×2 at 0.7527 0.2469 0.4951; neighbours 4 O at 2.39–2.43 Å
Mg ×1 at 0.0000 0.5000 0.0000; neighbours 6 O at 2.03–2.09 Å
H ×2 at 0.8048 0.7786 0.3331; neighbours 1 O at 0.96 Å
H ×2 at 0.2903 0.9571 0.1154; neighbours 1 O at 1.00 Å
S ×2 at 0.6025 0.6524 0.7957; neighbours 3 O at 1.47–1.66 Å
O ×2 at 0.7598 0.3736 0.8516; neighbours 1 S at 1.51 Å, 1 Mg at 2.06 Å
O ×2 at 0.2459 0.2308 0.5686; neighbours 1 H at 0.96 Å, 4 Na at 2.39–2.43 Å
O ×2 at 0.7115 0.3689 0.1638; neighbours 1 S at 1.47 Å, 1 Mg at 2.03 Å
O ×2 at 0.7191 0.8302 0.9141; neighbours 1 H at 1.00 Å, 1 S at 1.66 Å, 1 Mg at 2.09 Å
Volume 207.3 Å³ per formula unit, formation energy −1.524 eV/atom

NaMg2H3S2O8
Space group P-1 (No. 2), 32 atoms in the conventional cell
Cell: a = 6.275 Å, b = 7.728 Å, c = 8.799 Å, α = 99.52 °, β = 109.71 °, γ = 112.32 °
Na ×2 at 0.4340 0.8275 0.0886; neighbours 7 O at 2.37–2.97 Å
Mg ×1 at 0.0000 0.0000 0.5000; neighbours 6 O at 2.08–2.11 Å
Mg ×1 at 0.5000 0.0000 0.5000; neighbours 6 O at 2.07–2.14 Å
Mg ×2 at 0.8189 0.8279 0.8120; neighbours 6 O at 2.02–2.10 Å
H ×2 at 0.6178 0.7163 0.5021; neighbours 1 O at 0.96 Å
H ×2 at 0.7000 0.4456 0.7293; neighbours 1 O at 0.98 Å
H ×2 at 0.4495 0.4434 0.7312; neighbours 1 O at 0.98 Å
S ×2 at 0.9397 0.7023 0.1581; neighbours 3 O at 1.52 Å
S ×2 at 0.7580 0.2559 0.2978; neighbours 3 O at 1.51–1.55 Å
O ×2 at 0.8261 0.7509 0.2772; neighbours 1 S at 1.52 Å, 1 Mg at 2.11 Å, 1 Na at 2.80 Å
O ×2 at 0.7840 0.2470 0.7276; neighbours 1 S at 1.53 Å, 1 Mg at 2.14 Å, 1 Na at 2.45 Å
O ×2 at 0.9721 0.8628 0.0737; neighbours 1 S at 1.53 Å, 2 Mg at 2.09 Å, 1 Na at 2.97 Å
O ×2 at 0.7327 0.0860 0.3740; neighbours 1 S at 1.55 Å, 2 Mg at 2.08–2.10 Å, 1 Na at 2.48 Å
O ×2 at 0.5130 0.8284 0.8441; neighbours 1 S at 1.53 Å, 1 Mg at 2.03 Å, 2 Na at 2.37–2.49 Å
O ×2 at 0.0969 0.7596 0.8054; neighbours 1 S at 1.51 Å, 1 Mg at 2.02 Å, 1 Na at 2.48 Å
O ×2 at 0.7135 0.8547 0.5729; neighbours 1 H at 0.96 Å, 3 Mg at 2.05–2.09 Å
O ×2 at 0.6020 0.5192 0.7170; neighbours 2 H at 0.98 Å, 1 Mg at 2.09 Å
Volume 174.9 Å³ per formula unit, formation energy −1.916 eV/atom

Na2MgH8S2O12
Space group P2_1/c (No. 14), 50 atoms in the conventional cell
Cell: a = 5.441 Å, b = 8.198 Å, c = 11.044 Å, β = 100.29 °
Na ×4 at 0.8759 0.4262 0.1367; neighbours 6 O at 2.36–2.57 Å
Mg ×2 at 0.0000 0.0000 0.0000; neighbours 6 O at 2.05–2.09 Å
H ×4 at 0.7682 0.4481 0.6819; neighbours 1 O at 0.98 Å
H ×4 at 0.7658 0.7798 0.4849; neighbours 1 O at 0.97 Å
H ×4 at 0.7789 0.8626 0.1579; neighbours 1 O at 0.98 Å
H ×4 at 0.6716 0.6988 0.3609; neighbours 1 O at 0.98 Å
S ×4 at 0.6241 0.2099 0.3638; neighbours 4 O at 1.46–1.49 Å
O ×4 at 0.7869 0.4215 0.9198; neighbours 1 S at 1.46 Å, 2 Na at 2.36–2.39 Å
O ×4 at 0.3595 0.1720 0.3691; neighbours 1 S at 1.48 Å, 1 Na at 2.38 Å
O ×4 at 0.1234 0.4634 0.3369; neighbours 2 H at 0.98 Å, 1 Mg at 2.05 Å, 1 Na at 2.39 Å
O ×4 at 0.6446 0.2284 0.2322; neighbours 1 S at 1.49 Å, 1 Na at 2.41 Å
O ×4 at 0.3109 0.8644 0.0706; neighbours 1 S at 1.47 Å, 1 Mg at 2.06 Å
O ×4 at 0.8222 0.7118 0.4230; neighbours 2 H at 0.97 Å, 1 Mg at 2.09 Å, 1 Na at 2.57 Å
Volume 242.4 Å³ per formula unit, formation energy −1.680 eV/atom

Na2Mg3H10S3O18
Space group Cmc2_1 (No. 36), 144 atoms in the conventional cell
Cell: a = 20.203 Å, b = 7.227 Å, c = 9.818 Å
Na ×8 at 0.2179 0.2234 0.2852; neighbours 6 O at 2.29–2.58 Å
Mg ×4 at 0.5000 0.2040 0.4678; neighbours 6 O at 2.03–2.12 Å
Mg ×8 at 0.0759 0.9551 0.7506; neighbours 6 O at 2.04–2.15 Å
H ×4 at 0.0000 0.6916 0.7130; neighbours 1 O at 0.97 Å
H ×4 at 0.5000 0.4595 0.9611; neighbours 1 O at 0.96 Å
H ×8 at 0.4055 0.0963 0.8700; neighbours 1 O at 0.97 Å
H ×8 at 0.1011 0.2404 0.4678; neighbours 1 O at 0.97 Å
H ×8 at 0.2946 0.9969 0.1003; neighbours 1 O at 0.97 Å
H ×8 at 0.3435 0.1100 0.1882; neighbours 1 O at 0.96 Å
S ×8 at 0.1551 0.7984 0.4762; neighbours 4 O at 1.46–1.48 Å
S ×4 at 0.0000 0.6839 0.1474; neighbours 4 O at 1.45–1.48 Å
O ×8 at 0.1010 0.6639 0.4572; neighbours 1 S at 1.47 Å, 1 Mg at 2.06 Å
O ×8 at 0.1537 0.9326 0.3626; neighbours 1 S at 1.48 Å, 1 Mg at 2.08 Å, 1 Na at 2.58 Å
O ×8 at 0.2187 0.7031 0.4781; neighbours 1 S at 1.46 Å, 1 Na at 2.29 Å
O ×8 at 0.1458 0.8954 0.6073; neighbours 1 S at 1.48 Å, 1 Mg at 2.04 Å, 1 Na at 2.43 Å
O ×4 at 0.0000 0.5643 0.0291; neighbours 1 S at 1.45 Å, 1 Mg at 2.03 Å
O ×8 at 0.0596 0.8035 0.1414; neighbours 1 S at 1.48 Å, 1 Mg at 2.07 Å
O ×4 at 0.5000 0.0752 0.2734; neighbours 1 S at 1.47 Å, 1 Mg at 2.12 Å
O ×4 at 0.0000 0.8064 0.6621; neighbours 1 H at 0.97 Å, 3 Mg at 2.05–2.06 Å
O ×4 at 0.0000 0.9614 0.3823; neighbours 1 H at 0.96 Å, 3 Mg at 2.04–2.09 Å
O ×8 at 0.1075 0.7253 0.8730; neighbours 2 H at 0.97 Å, 1 Mg at 2.15 Å, 1 Na at 2.42 Å
O ×8 at 0.1973 0.4589 0.6922; neighbours 2 H at 0.96 Å, 2 Na at 2.35–2.51 Å
Volume 358.4 Å³ per formula unit, formation energy −1.817 eV/atom

NaMg2HSe2O7
Space group Pnma (No. 62), 52 atoms in the conventional cell
Cell: a = 13.155 Å, b = 6.018 Å, c = 8.234 Å
Na ×4 at 0.2506 0.2500 0.8741; neighbours 6 O at 2.28–2.95 Å
Mg ×4 at 0.5000 0.5000 0.5000; neighbours 6 O at 2.02–2.10 Å
Mg ×4 at 0.3869 0.2500 0.2165; neighbours 6 O at 2.06–2.14 Å
H ×4 at 0.3401 0.2500 0.5334; neighbours 1 O at 0.96 Å
Se ×4 at 0.4721 0.7500 0.1203; neighbours 3 O at 1.68–1.70 Å
Se ×4 at 0.1707 0.2500 0.2270; neighbours 3 O at 1.69–1.71 Å
O ×4 at 0.5863 0.7500 0.0295; neighbours 1 Se at 1.68 Å, 1 Mg at 2.06 Å, 1 Na at 2.29 Å
O ×8 at 0.4818 0.5309 0.2493; neighbours 1 Se at 1.70 Å, 2 Mg at 2.09–2.12 Å
O ×8 at 0.2554 0.4578 0.1980; neighbours 1 Se at 1.69 Å, 1 Mg at 2.14 Å, 2 Na at 2.28–2.95 Å
O ×4 at 0.1075 0.2500 0.0453; neighbours 1 Se at 1.71 Å, 2 Mg at 2.10 Å, 1 Na at 2.35 Å
O ×4 at 0.3998 0.2500 0.4663; neighbours 1 H at 0.96 Å, 3 Mg at 2.02–2.06 Å
Volume 162.9 Å³ per formula unit, formation energy −1.898 eV/atom

NaMg3HSi4O12
Space group P2_1 (No. 4), 84 atoms in the conventional cell
Cell: a = 5.235 Å, b = 17.805 Å, c = 9.689 Å, β = 102.61 °
Na ×2 at 0.0571 0.7441 0.2665; neighbours 7 O at 2.36–2.90 Å
Na ×2 at 0.4648 0.0202 0.7384; neighbours 7 O at 2.24–2.78 Å
Mg ×2 at 0.9744 0.9306 0.7473; neighbours 6 O at 1.97–2.18 Å
Mg ×2 at 0.0180 0.0719 0.2482; neighbours 6 O at 1.99–2.15 Å
Mg ×2 at 0.9794 0.7518 0.7498; neighbours 6 O at 2.03–2.08 Å
Mg ×2 at 0.4752 0.8412 0.7477; neighbours 6 O at 2.02–2.11 Å
Mg ×2 at 0.5175 0.1640 0.2488; neighbours 6 O at 2.03–2.11 Å
Mg ×2 at 0.5162 0.9931 0.2427; neighbours 5 O at 2.02–2.28 Å
Si ×2 at 0.3084 0.3337 0.5359; neighbours 4 O at 1.59–1.65 Å
Si ×2 at 0.7023 0.6648 0.4701; neighbours 4 O at 1.60–1.64 Å
Si ×2 at 0.7520 0.9226 0.0380; neighbours 4 O at 1.59–1.69 Å
Si ×2 at 0.2240 0.0791 0.9595; neighbours 4 O at 1.56–1.66 Å
Si ×2 at 0.8121 0.4163 0.5507; neighbours 4 O at 1.60–1.69 Å
Si ×2 at 0.2007 0.5777 0.4623; neighbours 4 O at 1.56–1.68 Å
Si ×2 at 0.2458 0.8384 0.0316; neighbours 4 O at 1.59–1.64 Å
Si ×2 at 0.7312 0.1668 0.9693; neighbours 4 O at 1.59–1.64 Å
H ×2 at 0.2423 0.7552 0.5434; neighbours 1 O at 0.95 Å
H ×2 at 0.7337 0.7532 0.9601; neighbours 1 O at 0.96 Å
O ×2 at 0.6889 0.7510 0.8591; neighbours 1 H at 0.96 Å, 3 Mg at 2.03–2.11 Å
O ×2 at 0.2366 0.3359 0.3673; neighbours 1 Si at 1.59 Å, 3 Mg at 2.06–2.18 Å
O ×2 at 0.7714 0.6629 0.6389; neighbours 1 Si at 1.60 Å, 3 Mg at 2.05–2.12 Å
O ×2 at 0.1876 0.8380 0.8632; neighbours 1 Si at 1.59 Å, 3 Mg at 2.06–2.16 Å
O ×2 at 0.8049 0.1650 0.1379; neighbours 1 Si at 1.59 Å, 3 Mg at 2.03–2.15 Å
O ×2 at 0.6924 0.9200 0.8700; neighbours 1 Si at 1.59 Å, 2 Mg at 2.02–2.10 Å, 1 Na at 2.36 Å
O ×2 at 0.2991 0.0782 0.1314; neighbours 1 Si at 1.63 Å, 3 Mg at 2.05–2.09 Å
O ×2 at 0.3099 0.7528 0.0922; neighbours 2 Si at 1.64 Å, 1 Na at 2.37 Å
O ×2 at 0.7530 0.4182 0.3820; neighbours 1 Si at 1.60 Å, 2 Mg at 2.06–2.11 Å, 1 Na at 2.32 Å
O ×2 at 0.2678 0.5761 0.6342; neighbours 1 Si at 1.63 Å, 3 Mg at 2.07–2.11 Å
O ×2 at 0.9978 0.8635 0.0970; neighbours 2 Si at 1.63–1.66 Å, 1 Na at 2.66 Å
O ×2 at 0.9727 0.1365 0.9045; neighbours 2 Si at 1.62–1.66 Å, 1 Na at 2.51 Å
O ×2 at 0.2567 0.2487 0.5913; neighbours 2 Si at 1.64 Å, 1 Na at 2.36 Å
O ×2 at 0.7276 0.2497 0.3565; neighbours 1 H at 0.95 Å, 3 Mg at 2.03–2.08 Å
O ×2 at 0.4992 0.8894 0.1025; neighbours 2 Si at 1.63–1.69 Å, 1 Mg at 2.28 Å
O ×2 at 0.4631 0.1228 0.9035; neighbours 2 Si at 1.61–1.66 Å, 1 Na at 2.43 Å
O ×2 at 0.6212 0.3488 0.5970; neighbours 2 Si at 1.64–1.69 Å, 1 Na at 2.66 Å
O ×2 at 0.3967 0.6418 0.4106; neighbours 2 Si at 1.63–1.68 Å, 2 Na at 2.71–2.78 Å
O ×2 at 0.7580 0.4880 0.6398; neighbours 1 Si at 1.60 Å, 2 Mg at 2.02–2.06 Å
O ×2 at 0.2312 0.5015 0.3886; neighbours 1 Si at 1.56 Å, 1 Mg at 1.97 Å, 1 Na at 2.24 Å
O ×2 at 0.1221 0.3875 0.6088; neighbours 2 Si at 1.63–1.68 Å
O ×2 at 0.9020 0.6127 0.4060; neighbours 2 Si at 1.62–1.66 Å, 2 Na at 2.68–2.90 Å
O ×2 at 0.7882 0.0001 0.1216; neighbours 1 Si at 1.59 Å, 2 Mg at 1.99–2.04 Å
O ×2 at 0.1807 0.0005 0.8866; neighbours 1 Si at 1.56 Å, 1 Mg at 1.97 Å, 1 Na at 2.31 Å
Volume 220.4 Å³ per formula unit, formation energy −3.021 eV/atom

NaMg3HSi4O12
Space group C2/c (No. 15), 168 atoms in the conventional cell
Cell: a = 9.715 Å, b = 17.888 Å, c = 10.508 Å, β = 103.12 °
Na ×4 at 0.5000 0.0000 0.5000; neighbours 6 O at 2.31–2.87 Å
Na ×4 at 0.0000 0.7257 0.7500; neighbours 8 O at 2.32–2.85 Å
Mg ×4 at 0.5000 0.5000 0.5000; neighbours 6 O at 2.04–2.08 Å
Mg ×8 at 0.0003 0.8204 0.5045; neighbours 6 O at 1.97–2.17 Å
Mg ×4 at 0.5000 0.5845 0.7500; neighbours 6 O at 2.04–2.08 Å
Mg ×4 at 0.5000 0.7485 0.7500; neighbours 4 O at 1.98–2.00 Å
Mg ×4 at 0.0000 0.9079 0.7500; neighbours 6 O at 2.05–2.10 Å
Si ×8 at 0.7056 0.8303 0.6069; neighbours 4 O at 1.60–1.67 Å
Si ×8 at 0.2115 0.6718 0.6020; neighbours 4 O at 1.57–1.67 Å
Si ×8 at 0.2806 0.9170 0.6433; neighbours 4 O at 1.60–1.64 Å
Si ×8 at 0.7815 0.5873 0.6429; neighbours 4 O at 1.60–1.64 Å
H ×8 at 0.7912 0.9982 0.6262; neighbours 1 O at 0.95 Å
O ×8 at 0.3480 0.8711 0.5394; neighbours 2 Si at 1.62–1.66 Å, 1 Na at 2.82 Å
O ×8 at 0.6179 0.7563 0.6198; neighbours 1 Si at 1.60 Å, 2 Mg at 1.98–2.06 Å
O ×8 at 0.8524 0.6339 0.5415; neighbours 2 Si at 1.62–1.66 Å, 2 Na at 2.85–2.87 Å
O ×8 at 0.8920 0.9985 0.6452; neighbours 1 H at 0.95 Å, 3 Mg at 2.04–2.10 Å
O ×8 at 0.1121 0.9144 0.6072; neighbours 1 Si at 1.60 Å, 3 Mg at 2.05–2.15 Å
O ×8 at 0.1413 0.7505 0.6044; neighbours 1 Si at 1.57 Å, 1 Mg at 1.97 Å, 1 Na at 2.32 Å
O ×8 at 0.3830 0.6696 0.6404; neighbours 1 Si at 1.62 Å, 3 Mg at 2.00–2.10 Å
O ×8 at 0.8403 0.5021 0.6328; neighbours 2 Si at 1.64 Å, 1 Na at 2.31 Å
O ×8 at 0.6128 0.5874 0.6062; neighbours 1 Si at 1.60 Å, 3 Mg at 2.06–2.17 Å
O ×8 at 0.6555 0.8913 0.7075; neighbours 2 Si at 1.62–1.67 Å
O ×8 at 0.8746 0.8279 0.6358; neighbours 1 Si at 1.60 Å, 2 Mg at 2.04–2.08 Å, 1 Na at 2.37 Å
O ×8 at 0.1566 0.6159 0.7083; neighbours 2 Si at 1.63–1.67 Å, 1 Na at 2.58 Å
Volume 222.3 Å³ per formula unit, formation energy −3.020 eV/atom

NaMg3HSi3O10
Space group P-1 (No. 2), 72 atoms in the conventional cell
Cell: a = 8.778 Å, b = 9.612 Å, c = 10.177 Å, α = 65.22 °, β = 84.56 °, γ = 64.63 °
Na ×1 at 0.0000 0.5000 0.5000; neighbours 6 O at 2.16–2.24 Å
Na ×2 at 0.1611 0.1504 0.5425; neighbours 6 O at 2.14–2.36 Å
Na ×1 at 0.5000 0.0000 0.0000; neighbours 6 O at 2.16–2.23 Å
Mg ×2 at 0.3720 0.3337 0.4482; neighbours 6 O at 2.05–2.57 Å
Mg ×2 at 0.2559 0.2644 0.7448; neighbours 6 O at 2.00–2.10 Å
Mg ×2 at 0.0676 0.0588 0.3516; neighbours 6 O at 2.00–2.17 Å
Mg ×2 at 0.6555 0.6291 0.0492; neighbours 6 O at 2.04–2.50 Å
Mg ×2 at 0.0415 0.0581 0.8438; neighbours 6 O at 1.96–2.09 Å
Mg ×2 at 0.1510 0.1663 0.0560; neighbours 6 O at 1.98–2.14 Å
Si ×2 at 0.2530 0.6505 0.5609; neighbours 4 O at 1.60–1.70 Å
Si ×2 at 0.4408 0.0584 0.3009; neighbours 4 O at 1.57–1.74 Å
Si ×2 at 0.2385 0.6574 0.0676; neighbours 4 O at 1.59–1.67 Å
Si ×2 at 0.6654 0.2398 0.2340; neighbours 4 O at 1.57–1.69 Å
Si ×2 at 0.3588 0.7531 0.2631; neighbours 4 O at 1.61–1.69 Å
Si ×2 at 0.0611 0.4392 0.1918; neighbours 4 O at 1.59–1.75 Å
H ×2 at 0.6655 0.0615 0.0621; neighbours 1 O at 0.96 Å
H ×2 at 0.0626 0.6386 0.3077; neighbours 1 O at 0.96 Å
O ×2 at 0.1454 0.3999 0.3442; neighbours 1 Si at 1.61 Å, 1 Mg at 2.06 Å, 2 Na at 2.22–2.36 Å
O ×2 at 0.0698 0.8297 0.0144; neighbours 1 Si at 1.59 Å, 3 Mg at 2.08–2.11 Å
O ×2 at 0.1240 0.3913 0.8712; neighbours 1 Si at 1.66 Å, 3 Mg at 2.07–2.12 Å
O ×2 at 0.5076 0.2001 0.3121; neighbours 2 Si at 1.64–1.74 Å, 1 Mg at 2.20 Å
O ×2 at 0.2448 0.4837 0.5686; neighbours 1 Si at 1.60 Å, 2 Mg at 2.09–2.16 Å, 1 Na at 2.24 Å
O ×2 at 0.6630 0.3887 0.2765; neighbours 2 Si at 1.65–1.70 Å, 1 Mg at 2.47 Å
O ×2 at 0.6177 0.3296 0.0514; neighbours 2 Si at 1.67–1.69 Å, 1 Mg at 2.50 Å
O ×2 at 0.3966 0.6783 0.4428; neighbours 2 Si at 1.67–1.68 Å, 1 Mg at 2.34 Å
O ×2 at 0.1877 0.9284 0.2138; neighbours 1 Si at 1.62 Å, 3 Mg at 2.07–2.17 Å
O ×2 at 0.3853 0.1472 0.1251; neighbours 1 Si at 1.64 Å, 2 Mg at 2.04–2.14 Å, 1 Na at 2.16 Å
O ×2 at 0.5211 0.7533 0.1755; neighbours 1 Si at 1.61 Å, 2 Mg at 2.06–2.10 Å, 1 Na at 2.23 Å
O ×2 at 0.0411 0.2879 0.1794; neighbours 1 Si at 1.59 Å, 2 Mg at 1.98–2.09 Å
O ×2 at 0.2533 0.0520 0.9183; neighbours 1 H at 0.96 Å, 3 Mg at 2.04–2.07 Å, 1 Na at 2.17 Å
O ×2 at 0.2051 0.4989 0.0773; neighbours 2 Si at 1.63–1.75 Å, 1 Mg at 2.10 Å
O ×2 at 0.3965 0.1272 0.6373; neighbours 1 Si at 1.63 Å, 2 Mg at 2.00–2.05 Å, 1 Na at 2.25 Å
O ×2 at 0.2932 0.0417 0.3970; neighbours 1 Si at 1.57 Å, 1 Mg at 2.00 Å, 1 Na at 2.14 Å
O ×2 at 0.0890 0.8269 0.5185; neighbours 1 Si at 1.60 Å, 2 Mg at 2.10 Å, 1 Na at 2.23 Å
O ×2 at 0.3161 0.6161 0.2275; neighbours 2 Si at 1.65–1.69 Å, 1 Mg at 2.57 Å
O ×2 at 0.8430 0.0822 0.2699; neighbours 1 Si at 1.57 Å, 2 Mg at 2.03–2.10 Å, 1 Na at 2.26 Å
O ×2 at 0.0375 0.2683 0.6891; neighbours 1 H at 0.96 Å, 2 Mg at 1.96–2.03 Å, 2 Na at 2.16–2.18 Å
Volume 175.2 Å³ per formula unit, formation energy −2.897 eV/atom